## Crystal structures (computed, from a machine-learned potential, ±0.03 eV/atom)

### PbSnS2
Space group P1 (No. 1), 8 atoms in the conventional cell
Cell: a = 4.030 Å, b = 4.256 Å, c = 11.682 Å, α = 97.46 °, β = 99.72 °, γ = 90.00 °
Sn ×1 at 0.8117 0.6660 0.1249
Sn ×1 at 0.5700 0.7704 0.6280
Pb ×1 at 0.1933 0.3723 0.8839
Pb ×1 at 0.4337 0.1557 0.3822
S ×1 at 0.0752 0.3651 0.6440
S ×1 at 0.9200 0.6738 0.3465
S ×1 at 0.6759 0.9173 0.8487
S ×1 at 0.3202 0.0793 0.1417
Volume 97.9 Å³ per formula unit, formation energy -0.507 eV/atom

### Ni3Sb4O6F6
Space group I-43m (No. 217), 38 atoms in the conventional cell
Cell: a = 8.049 Å
Ni ×6 at 0.5000 0.5000 0.0000
Sb ×8 at 0.3377 0.3377 0.3377
O ×12 at 0.0000 0.0000 0.7491
F ×12 at 0.2500 0.5000 0.0000
Volume 260.8 Å³ per formula unit, formation energy -1.876 eV/atom
Same arrangement of atoms: Co3Sb4O6F6

### Mg14CuBiO16
Space group P4/mmm (No. 123), 32 atoms in the conventional cell
Cell: a = 8.589 Å, c = 4.297 Å
Mg ×2 at 0.0000 0.5000 0.0000
Mg ×4 at 0.0000 0.2437 0.5000
Mg ×4 at 0.5000 0.2327 0.5000
Mg ×4 at 0.2372 0.2372 0.0000
Cu ×1 at 0.0000 0.0000 0.0000
Bi ×1 at 0.5000 0.5000 0.0000
O ×4 at 0.2637 0.0000 0.0000
O ×4 at 0.2346 0.5000 0.0000
O ×4 at 0.2512 0.2512 0.5000
O ×1 at 0.0000 0.0000 0.5000
O ×2 at 0.0000 0.5000 0.5000
O ×1 at 0.5000 0.5000 0.5000
Volume 317.0 Å³ per formula unit, formation energy -2.716 eV/atom
Same arrangement of atoms: Mg14CdTiO16, Mg14ZnYO16, LiMg14CeO16, Mg14CdNiO16

### Cs2AgScCl6
Space group Fm-3m (No. 225), 40 atoms in the conventional cell
Cell: a = 10.369 Å
Cs ×8 at 0.7500 0.2500 0.2500
Sc ×4 at 0.0000 0.0000 0.0000
Ag ×4 at 0.5000 0.0000 0.0000
Cl ×24 at 0.7387 0.0000 0.5000
Volume 278.7 Å³ per formula unit, formation energy -2.137 eV/atom
Same arrangement of atoms: Cs2HgGaCl6, Na2LiTlF6, Ba2CeNbO6, Pb2LuNbO6

---

## Crystal structures (±0.05 eV per atom)

Mn8O13F3
Space group P1 (No. 1), 24 atoms in the conventional cell
Cell: a = 4.853 Å, b = 6.927 Å, c = 6.994 Å, α = 101.76 °, β = 90.29 °, γ = 90.72 °
Mn ×1 at 0.2810 0.5661 0.9317; neighbours 5 O at 1.80–1.92 Å, 1 F at 2.00 Å, 2 Mn at 2.82 Å
Mn ×1 at 0.7380 0.9251 0.5874; neighbours 5 O at 1.90–1.97 Å, 1 F at 2.12 Å
Mn ×1 at 0.2433 0.0645 0.9285; neighbours 5 O at 1.78–1.93 Å, 1 F at 1.96 Å
Mn ×1 at 0.7262 0.4253 0.5611; neighbours 5 O at 1.82–1.93 Å, 1 F at 1.98 Å
Mn ×1 at 0.2443 0.5799 0.4117; neighbours 5 O at 1.90–2.05 Å, 1 F at 2.14 Å
Mn ×1 at 0.7635 0.9131 0.0753; neighbours 4 O at 1.89–2.00 Å, 2 F at 1.97–2.13 Å
Mn ×1 at 0.7795 0.4343 0.0655; neighbours 5 O at 1.79–1.93 Å, 1 F at 1.95 Å, 2 Mn at 2.82 Å
Mn ×1 at 0.2181 0.0789 0.4394; neighbours 5 O at 1.82–1.94 Å, 1 F at 1.96 Å
O ×1 at 0.9305 0.9416 0.8391; neighbours 3 Mn at 1.78–1.97 Å
O ×1 at 0.4287 0.8261 0.9379; neighbours 3 Mn at 1.90–1.92 Å
O ×1 at 0.0993 0.3222 0.9409; neighbours 3 Mn at 1.88–1.91 Å
O ×1 at 0.0585 0.8332 0.4426; neighbours 3 Mn at 1.86–1.96 Å
O ×1 at 0.5973 0.4389 0.8207; neighbours 3 Mn at 1.87–1.93 Å
O ×1 at 0.5694 0.6698 0.5557; neighbours 3 Mn at 1.87–1.91 Å
O ×1 at 0.9119 0.4403 0.3242; neighbours 3 Mn at 1.90 Å
O ×1 at 0.4067 0.3272 0.4405; neighbours 3 Mn at 1.82–1.98 Å
O ×1 at 0.9623 0.6601 0.0624; neighbours 3 Mn at 1.79–2.00 Å
O ×1 at 0.4599 0.5646 0.1580; neighbours 3 Mn at 1.80–2.05 Å
O ×1 at 0.4023 0.0590 0.6767; neighbours 3 Mn at 1.91–1.93 Å
O ×1 at 0.9029 0.1766 0.5586; neighbours 3 Mn at 1.82–1.96 Å
O ×1 at 0.0802 0.0607 0.1781; neighbours 3 Mn at 1.89–1.93 Å
F ×1 at 0.5505 0.9491 0.3192; neighbours 3 Mn at 1.96–2.12 Å
F ×1 at 0.0662 0.5568 0.6855; neighbours 3 Mn at 1.98–2.14 Å
F ×1 at 0.5795 0.1867 0.0593; neighbours 3 Mn at 1.95–2.13 Å
Volume 230.2 Å³ per formula unit, formation energy -47.43 eV per formula unit

LiBSn
Space group F-43m (No. 216), 12 atoms in the conventional cell
Cell: a = 5.507 Å
Li ×4 at 0.5000 0.5000 0.0000; neighbours 4 B at 2.38 Å, 6 Sn at 2.75 Å
Sn ×4 at 0.0000 0.0000 0.5000; neighbours 4 B at 2.38 Å, 6 Li at 2.75 Å
B ×4 at 0.2500 0.7500 0.7500; neighbours 4 Sn at 2.38 Å, 4 Li at 2.38 Å
Volume 41.8 Å³ per formula unit, formation energy 0.06 eV per formula unit

BaU2Se5
Space group Pnma (No. 62), 32 atoms in the conventional cell
Cell: a = 13.184 Å, b = 8.303 Å, c = 7.746 Å
Ba ×4 at 0.9949 0.2500 0.5826; neighbours 8 Se at 3.03–3.93 Å
U ×8 at 0.8184 0.9987 0.0086; neighbours 8 Se at 2.78–3.21 Å
Se ×8 at 0.1280 0.4517 0.3349; neighbours 2 U at 2.78–2.82 Å, 2 Ba at 3.03–3.09 Å
Se ×4 at 0.8187 0.2500 0.3093; neighbours 4 U at 3.13–3.15 Å, 1 Ba at 3.14 Å
Se ×4 at 0.0026 0.2500 0.9886; neighbours 4 U at 3.14–3.21 Å, 1 Ba at 3.15 Å
Se ×4 at 0.2213 0.2500 0.7147; neighbours 4 U at 3.00–3.02 Å, 2 Ba at 3.16–3.93 Å
Volume 212.0 Å³ per formula unit, formation energy -12.48 eV per formula unit

Tl2Ba4Cu4CeEu3O18
Space group P1 (No. 1), 32 atoms in the conventional cell
Cell: a = 3.855 Å, b = 7.664 Å, c = 15.483 Å, α = 97.11 °, β = 97.13 °, γ = 90.00 °
Ba ×1 at 0.5824 0.2930 0.1709; neighbours 9 O at 2.64–2.91 Å
Ba ×1 at 0.5824 0.7924 0.1709; neighbours 9 O at 2.64–2.90 Å
Ba ×1 at 0.4108 0.7075 0.8299; neighbours 9 O at 2.62–2.94 Å
Ba ×1 at 0.4106 0.2072 0.8289; neighbours 9 O at 2.63–2.91 Å
Ce ×1 at 0.2859 0.6451 0.5804; neighbours 8 O at 2.21–2.50 Å
Eu ×1 at 0.7044 0.8566 0.4170; neighbours 8 O at 2.28–2.50 Å
Eu ×1 at 0.7044 0.3520 0.4170; neighbours 8 O at 2.28–2.50 Å
Eu ×1 at 0.2867 0.1455 0.5819; neighbours 8 O at 2.30–2.52 Å
Tl ×1 at 0.9285 0.0000 0.9999; neighbours 4 O at 2.09–2.31 Å
Tl ×1 at 0.9287 0.4998 0.9999; neighbours 4 O at 2.09–2.31 Å
Cu ×1 at 0.1477 0.5757 0.3027; neighbours 4 O at 1.93 Å
Cu ×1 at 0.1471 0.0753 0.3013; neighbours 4 O at 1.92 Å
Cu ×1 at 0.8448 0.4238 0.6980; neighbours 4 O at 1.92–1.94 Å
Cu ×1 at 0.8448 0.9252 0.6980; neighbours 4 O at 1.92–1.94 Å
O ×1 at 0.6530 0.5783 0.3133; neighbours 2 Cu at 1.93 Å, 2 Eu at 2.50 Å, 2 Ba at 2.89 Å
O ×1 at 0.6519 0.0778 0.3110; neighbours 2 Cu at 1.93 Å, 2 Eu at 2.49 Å, 2 Ba at 2.87 Å
O ×1 at 0.1520 0.3279 0.3132; neighbours 2 Cu at 1.92 Å, 2 Eu at 2.49 Å, 2 Ba at 2.90 Å
O ×1 at 0.1520 0.8287 0.3132; neighbours 2 Cu at 1.92 Å, 2 Eu at 2.49 Å, 2 Ba at 2.90 Å
O ×1 at 0.3394 0.4255 0.6871; neighbours 2 Cu at 1.94 Å, 1 Ce at 2.49 Å, 1 Eu at 2.52 Å, 2 Ba at 2.88–2.91 Å
O ×1 at 0.3394 0.9180 0.6871; neighbours 2 Cu at 1.93 Å, 1 Ce at 2.49 Å, 1 Eu at 2.52 Å, 2 Ba at 2.88–2.91 Å
O ×1 at 0.8373 0.6712 0.6847; neighbours 2 Cu at 1.93 Å, 2 Ce at 2.50 Å, 2 Ba at 2.93 Å
O ×1 at 0.8390 0.1722 0.6886; neighbours 2 Cu at 1.92 Å, 2 Eu at 2.52 Å, 2 Ba at 2.88 Å
O ×1 at 0.5960 0.7499 0.9999; neighbours 2 Tl at 2.31 Å, 2 Ba at 2.62–2.64 Å
O ×1 at 0.5959 0.2499 0.9995; neighbours 2 Tl at 2.30 Å, 2 Ba at 2.63 Å
O ×1 at 0.0802 0.5337 0.1351; neighbours 1 Tl at 2.09 Å, 4 Ba at 2.73–2.81 Å
O ×1 at 0.0804 0.0339 0.1351; neighbours 1 Tl at 2.09 Å, 4 Ba at 2.73–2.82 Å
O ×1 at 0.9439 0.4668 0.8642; neighbours 1 Tl at 2.09 Å, 4 Ba at 2.72–2.82 Å
O ×1 at 0.9438 0.9652 0.8643; neighbours 1 Tl at 2.09 Å, 4 Ba at 2.72–2.82 Å
O ×1 at 0.7475 0.6259 0.5036; neighbours 2 Ce at 2.25 Å, 2 Eu at 2.34 Å
O ×1 at 0.7455 0.1249 0.4995; neighbours 4 Eu at 2.28–2.30 Å
O ×1 at 0.2467 0.3836 0.5019; neighbours 1 Ce at 2.21 Å, 3 Eu at 2.32 Å
O ×1 at 0.2467 0.8675 0.5020; neighbours 1 Ce at 2.21 Å, 3 Eu at 2.32 Å
Volume 450.3 Å³ per formula unit, formation energy -73.57 eV per formula unit

ZnCoTa2O7
Space group P2_1/c (No. 14), 88 atoms in the conventional cell
Cell: a = 6.117 Å, b = 14.862 Å, c = 13.508 Å, β = 105.89 °
Ta ×4 at 0.4170 0.8997 0.0180; neighbours 5 O at 1.85–2.12 Å
Ta ×4 at 0.8500 0.0438 0.6524; neighbours 6 O at 1.89–2.36 Å
Ta ×4 at 0.1070 0.7481 0.8630; neighbours 7 O at 1.85–2.88 Å
Ta ×4 at 0.4086 0.1560 0.4827; neighbours 6 O at 1.81–2.38 Å
Zn ×4 at 0.5895 0.5429 0.7793; neighbours 4 O at 1.90–2.01 Å
Zn ×4 at 0.7995 0.9128 0.8677; neighbours 4 O at 1.90–1.96 Å
Co ×4 at 0.1577 0.6476 0.1206; neighbours 5 O at 1.96–2.23 Å
Co ×4 at 0.5167 0.7624 0.2470; neighbours 5 O at 1.97–2.30 Å
O ×4 at 0.3756 0.0383 0.0445; neighbours 2 Ta at 1.94–2.12 Å, 1 Zn at 1.94 Å
O ×4 at 0.4401 0.7822 0.9659; neighbours 3 Ta at 1.90–2.19 Å
O ×4 at 0.5059 0.8742 0.1570; neighbours 1 Ta at 1.85 Å, 1 Zn at 2.01 Å, 1 Co at 2.05 Å
O ×4 at 0.1297 0.2929 0.9466; neighbours 1 Ta at 1.81 Å, 1 Co at 1.96 Å
O ×4 at 0.5176 0.3697 0.1358; neighbours 1 Zn at 1.96 Å, 3 Ta at 2.03–2.88 Å, 1 Co at 2.30 Å
O ×4 at 0.5148 0.3288 0.8643; neighbours 1 Ta at 1.90 Å, 2 Co at 1.99 Å
O ×4 at 0.8706 0.4815 0.8301; neighbours 1 Ta at 1.90 Å, 1 Zn at 1.90 Å, 1 Co at 2.05 Å
O ×4 at 0.2758 0.4918 0.7474; neighbours 1 Ta at 1.89 Å, 2 Zn at 1.90–2.00 Å
O ×4 at 0.3017 0.4648 0.9570; neighbours 2 Ta at 1.91 Å
O ×4 at 0.9987 0.8516 0.2724; neighbours 2 Ta at 1.92–1.95 Å
O ×4 at 0.2330 0.7012 0.2661; neighbours 1 Ta at 1.85 Å, 2 Co at 2.04 Å
O ×4 at 0.1126 0.6126 0.4465; neighbours 2 Ta at 1.86–2.35 Å, 1 Zn at 1.96 Å
O ×4 at 0.8016 0.7148 0.3382; neighbours 1 Ta at 1.89 Å, 1 Zn at 1.94 Å, 1 Co at 1.97 Å
O ×4 at 0.1889 0.8592 0.4604; neighbours 3 Ta at 2.04–2.38 Å, 1 Co at 2.23 Å
Volume 147.6 Å³ per formula unit, formation energy -26.49 eV per formula unit

NaHf3N3Cl3
Space group C2/m (No. 12), 40 atoms in the conventional cell
Cell: a = 6.284 Å, b = 10.886 Å, c = 10.158 Å, β = 101.91 °
Na ×4 at 0.0000 0.6666 0.5000; neighbours 6 Cl at 2.74 Å
Hf ×4 at 0.2931 0.5000 0.8804; neighbours 4 N at 2.11 Å, 3 Cl at 2.90 Å
Hf ×8 at 0.2935 0.8331 0.8800; neighbours 4 N at 2.11 Å, 3 Cl at 2.89 Å
N ×4 at 0.8647 0.0000 0.0941; neighbours 4 Hf at 2.11 Å
N ×8 at 0.3644 0.8333 0.0933; neighbours 4 Hf at 2.11 Å
Cl ×8 at 0.6082 0.6675 0.3223; neighbours 2 Na at 2.74 Å, 3 Hf at 2.89–2.91 Å
Cl ×4 at 0.6057 0.0000 0.3222; neighbours 2 Na at 2.74 Å, 3 Hf at 2.90 Å
Volume 170.0 Å³ per formula unit, formation energy -18.79 eV per formula unit